Crystal structures (calculated, ±0.05 eV/atom)

HN2I
Space group P1 (No. 1), 8 atoms in the conventional cell
Cell: a = 4.897 Å, b = 5.174 Å, c = 5.601 Å, α = 105.11 °, β = 108.57 °, γ = 109.48 °
H ×1 at 0.1295 0.2596 0.7370; neighbours 1 N at 1.03 Å
H ×1 at 0.5195 0.3745 0.4431; neighbours 1 N at 1.04 Å
I ×1 at 0.3480 0.8242 0.1617; neighbours 3 N at 1.97 Å, 2 I at 3.10–3.18 Å
I ×1 at 0.6605 0.0752 0.8018; neighbours 4 N at 1.95–2.25 Å, 2 I at 3.10–3.18 Å
N ×1 at 0.1231 0.2304 0.9108; neighbours 1 H at 1.03 Å, 1 I at 1.95 Å
N ×1 at 0.6667 0.8134 0.0219; neighbours 2 I at 1.97–2.06 Å
N ×1 at 0.4286 0.6912 0.4656; neighbours 2 I at 1.97–1.99 Å
N ×1 at 0.6242 0.2315 0.4581; neighbours 1 H at 1.04 Å, 2 I at 1.97–2.25 Å
Volume 57.8 Å³ per formula unit, formation energy 1.442 eV/atom

NiH18N6I6
Space group C2/c (No. 15), 124 atoms in the conventional cell
Cell: a = 15.211 Å, b = 15.067 Å, c = 8.647 Å, β = 101.19 °
Ni ×4 at 0.7500 0.2500 0.5000; neighbours 6 N at 2.12–2.15 Å
H ×8 at 0.3123 0.5817 0.5318; neighbours 1 N at 1.02 Å
H ×8 at 0.2836 0.3343 0.7434; neighbours 1 N at 1.02 Å
H ×8 at 0.2698 0.6043 0.6853; neighbours 1 N at 1.02 Å
H ×8 at 0.1969 0.7304 0.7782; neighbours 1 N at 1.02 Å
H ×8 at 0.1232 0.7910 0.6656; neighbours 1 N at 1.02 Å
H ×8 at 0.1314 0.1404 0.8248; neighbours 1 N at 1.02 Å
H ×8 at 0.1240 0.3238 0.7722; neighbours 1 N at 1.02 Å
H ×8 at 0.1335 0.3872 0.9266; neighbours 1 N at 1.02 Å
H ×8 at 0.0758 0.2955 0.9168; neighbours 1 N at 1.02 Å
I ×8 at 0.1765 0.5740 0.9566; neighbours 1 I at 2.92 Å
I ×8 at 0.0565 0.1851 0.5039; neighbours 1 I at 2.92 Å
I ×4 at 0.0000 0.5714 0.7500; neighbours 2 I at 2.92 Å
I ×4 at 0.0000 0.0000 0.0000; neighbours 2 I at 2.92 Å
N ×8 at 0.3063 0.6308 0.6096; neighbours 3 H at 1.02 Å, 1 Ni at 2.13 Å
N ×8 at 0.1903 0.7795 0.6960; neighbours 3 H at 1.02 Å, 1 Ni at 2.12 Å
N ×8 at 0.1327 0.3227 0.8918; neighbours 3 H at 1.02 Å, 1 Ni at 2.15 Å
Volume 486.0 Å³ per formula unit, formation energy -0.363 eV/atom

H6NI3O9
Space group P1 (No. 1), 38 atoms in the conventional cell
Cell: a = 8.113 Å, b = 8.278 Å, c = 8.289 Å, α = 85.82 °, β = 61.13 °, γ = 65.17 °
H ×1 at 0.9438 0.8992 0.2156; neighbours 1 N at 1.03 Å
H ×1 at 0.0538 0.1033 0.7899; neighbours 1 N at 1.03 Å
H ×1 at 0.8903 0.7279 0.2957; neighbours 1 N at 1.02 Å
H ×1 at 0.1096 0.2728 0.7054; neighbours 1 N at 1.02 Å
H ×1 at 0.1197 0.6838 0.1073; neighbours 1 N at 1.03 Å
H ×1 at 0.8752 0.3207 0.8906; neighbours 1 N at 1.03 Å
H ×1 at 0.7746 0.9857 0.8600; neighbours 1 O at 1.00 Å
H ×1 at 0.2247 0.0191 0.1361; neighbours 1 O at 0.99 Å
H ×1 at 0.0744 0.7554 0.3150; neighbours 1 N at 1.03 Å
H ×1 at 0.9316 0.2391 0.6820; neighbours 1 N at 1.03 Å
H ×1 at 0.5164 0.9767 0.5293; neighbours 1 O at 1.01 Å
H ×1 at 0.0118 0.4756 0.4596; neighbours 1 O at 1.01 Å
I ×1 at 0.0524 0.6894 0.6872; neighbours 3 O at 1.79–1.88 Å
I ×1 at 0.9278 0.3084 0.3033; neighbours 5 O at 1.78–2.44 Å
I ×1 at 0.5832 0.7069 0.1999; neighbours 3 O at 1.80–1.84 Å
I ×1 at 0.4185 0.2974 0.8058; neighbours 3 O at 1.80–1.82 Å
I ×1 at 0.4831 0.7580 0.7429; neighbours 3 O at 1.79–1.90 Å
I ×1 at 0.5180 0.2269 0.2639; neighbours 3 O at 1.80–1.83 Å
N ×1 at 0.0077 0.7675 0.2332; neighbours 4 H at 1.02 Å
N ×1 at 0.9919 0.2333 0.7673; neighbours 4 H at 1.02 Å
O ×1 at 0.7765 0.1431 0.2419; neighbours 2 I at 1.83–2.40 Å
O ×1 at 0.2283 0.8582 0.7658; neighbours 1 I at 1.79 Å
O ×1 at 0.5904 0.1642 0.0276; neighbours 1 I at 1.80 Å
O ×1 at 0.4235 0.8375 0.9682; neighbours 1 I at 1.79 Å
O ×1 at 0.4598 0.0441 0.3677; neighbours 1 I at 1.81 Å
O ×1 at 0.5537 0.9455 0.6311; neighbours 1 H at 1.01 Å, 1 I at 1.90 Å
O ×1 at 0.8701 0.9350 0.7246; neighbours 1 H at 1.00 Å, 1 I at 1.88 Å
O ×1 at 0.1231 0.0706 0.2704; neighbours 1 H at 0.99 Å, 1 I at 1.87 Å
O ×1 at 0.3383 0.3541 0.6299; neighbours 1 I at 1.82 Å
O ×1 at 0.6631 0.6446 0.3779; neighbours 1 I at 1.84 Å
O ×1 at 0.2188 0.6838 0.4450; neighbours 1 I at 1.79 Å
O ×1 at 0.7756 0.3180 0.5479; neighbours 1 I at 1.78 Å
O ×1 at 0.6551 0.4821 0.1083; neighbours 1 I at 1.80 Å
O ×1 at 0.3526 0.5215 0.8954; neighbours 1 I at 1.81 Å
O ×1 at 0.0920 0.4032 0.3308; neighbours 1 H at 1.01 Å, 1 I at 1.91 Å
O ×1 at 0.9000 0.5969 0.6584; neighbours 1 I at 1.81 Å
O ×1 at 0.8103 0.7355 0.0318; neighbours 1 I at 1.80 Å
O ×1 at 0.1905 0.2704 0.9764; neighbours 2 I at 1.80–2.44 Å
Volume 218.2 Å³ per formula unit, formation energy -0.527 eV/atom

H4NI3O9
Space group P-1 (No. 2), 34 atoms in the conventional cell
Cell: a = 6.383 Å, b = 8.086 Å, c = 10.769 Å, α = 72.33 °, β = 78.57 °, γ = 80.75 °
H ×2 at 0.2772 0.8026 0.3814; neighbours 1 N at 1.02 Å
H ×2 at 0.4264 0.4755 0.2152; neighbours 1 O at 0.99 Å
H ×2 at 0.2163 0.8617 0.5198; neighbours 1 N at 1.02 Å
H ×2 at 0.0467 0.9205 0.4109; neighbours 1 N at 1.02 Å
I ×2 at 0.0634 0.7755 0.1406; neighbours 3 O at 1.78–1.87 Å
I ×2 at 0.0370 0.7667 0.8362; neighbours 4 O at 1.79–2.16 Å
I ×2 at 0.6032 0.8429 0.6838; neighbours 3 O at 1.76–1.92 Å, 1 N at 2.44 Å
N ×2 at 0.2043 0.8999 0.4222; neighbours 3 H at 1.02 Å, 1 I at 2.44 Å
O ×2 at 0.2928 0.6767 0.2177; neighbours 1 I at 1.78 Å
O ×2 at 0.9544 0.5988 0.1170; neighbours 1 I at 1.79 Å
O ×2 at 0.8813 0.7258 0.7012; neighbours 2 I at 1.89–2.04 Å
O ×2 at 0.0722 0.4763 0.5317; neighbours 1 O at 1.20 Å
O ×2 at 0.6029 0.8163 0.5278; neighbours 1 I at 1.76 Å
O ×2 at 0.4811 0.6335 0.7913; neighbours 1 H at 0.99 Å, 1 I at 1.92 Å
O ×2 at 0.1909 0.9168 0.7043; neighbours 1 I at 1.80 Å
O ×2 at 0.8031 0.9092 0.8748; neighbours 1 I at 1.79 Å
O ×2 at 0.1870 0.8562 0.9631; neighbours 2 I at 1.87–2.16 Å
Volume 258.0 Å³ per formula unit, formation energy -0.299 eV/atom

H4NI3O9
Space group P-1 (No. 2), 34 atoms in the conventional cell
Cell: a = 7.726 Å, b = 7.758 Å, c = 8.203 Å, α = 100.64 °, β = 90.61 °, γ = 115.40 °
H ×2 at 0.4948 0.0202 0.7418; neighbours 1 N at 1.04 Å
H ×2 at 0.9344 0.2917 0.9174; neighbours 1 O at 0.99 Å
H ×2 at 0.6912 0.1460 0.6517; neighbours 1 N at 1.03 Å
H ×2 at 0.6041 0.2721 0.7898; neighbours 1 N at 1.03 Å
I ×2 at 0.1258 0.6868 0.7939; neighbours 4 O at 1.78–2.37 Å
I ×2 at 0.3568 0.3300 0.1453; neighbours 3 O at 1.79–1.81 Å
I ×2 at 0.7979 0.8406 0.3940; neighbours 4 O at 1.78–2.22 Å, 1 I at 3.25 Å
N ×2 at 0.5687 0.1488 0.6987; neighbours 3 H at 1.03–1.04 Å, 1 O at 1.40 Å
O ×2 at 0.0622 0.4326 0.7632; neighbours 1 I at 1.78 Å
O ×2 at 0.3804 0.7848 0.7717; neighbours 1 I at 1.80 Å
O ×2 at 0.5548 0.5701 0.1748; neighbours 1 I at 1.80 Å
O ×2 at 0.2991 0.3065 0.3534; neighbours 1 I at 1.79 Å
O ×2 at 0.5402 0.8468 0.4373; neighbours 1 N at 1.40 Å, 1 I at 2.05 Å
O ×2 at 0.1817 0.7798 0.0288; neighbours 1 H at 0.99 Å, 1 I at 1.90 Å
O ×2 at 0.8907 0.0748 0.5533; neighbours 2 I at 1.87–2.22 Å
O ×2 at 0.1769 0.4096 0.0968; neighbours 2 I at 1.81–2.37 Å
O ×2 at 0.8282 0.9419 0.2127; neighbours 1 I at 1.78 Å
Volume 217.1 Å³ per formula unit, formation energy -0.339 eV/atom

H4NIO4
Space group I4_1/a (No. 88), 40 atoms in the conventional cell, origin choice 2
Cell: a = 6.001 Å, c = 12.333 Å
H ×16 at 0.0293 0.1148 0.6736; neighbours 1 N at 1.02 Å
I ×4 at 0.0000 0.7500 0.8750; neighbours 4 O at 1.77 Å
N ×4 at 0.5000 0.2500 0.8750; neighbours 4 H at 1.02 Å
O ×16 at 0.1337 0.9546 0.7946; neighbours 1 I at 1.77 Å
Volume 111.0 Å³ per formula unit, formation energy -0.415 eV/atom

H8PN4I
Space group P-1 (No. 2), 28 atoms in the conventional cell
Cell: a = 5.039 Å, b = 7.467 Å, c = 9.000 Å, α = 84.23 °, β = 84.18 °, γ = 77.94 °
P ×2 at 0.1785 0.9575 0.4376; neighbours 1 N at 1.72 Å, 1 P at 2.04 Å
H ×2 at 0.4343 0.5622 0.3720; neighbours 1 N at 1.02 Å
H ×2 at 0.2124 0.9959 0.1822; neighbours 1 N at 1.02 Å
H ×2 at 0.8378 0.2225 0.1346; neighbours 1 N at 1.02 Å
H ×2 at 0.3275 0.4677 0.1640; neighbours 1 N at 1.03 Å
H ×2 at 0.4667 0.6588 0.6155; neighbours 1 N at 1.02 Å
H ×2 at 0.2611 0.9599 0.7846; neighbours 1 N at 1.02 Å
H ×2 at 0.8036 0.7026 0.7386; neighbours 1 N at 1.04 Å
H ×2 at 0.9624 0.4809 0.7331; neighbours 1 N at 1.02 Å
I ×2 at 0.6667 0.7232 0.1014
N ×2 at 0.3641 0.4427 0.3924; neighbours 2 H at 1.02 Å, 1 N at 1.44 Å
N ×2 at 0.1046 0.0700 0.2660; neighbours 1 H at 1.02 Å, 1 N at 1.44 Å, 1 P at 1.72 Å
N ×2 at 0.8275 0.1461 0.2349; neighbours 2 H at 1.02 Å, 1 N at 1.44 Å
N ×2 at 0.2236 0.4320 0.2635; neighbours 3 H at 1.02–1.04 Å, 1 N at 1.44 Å
Volume 164.2 Å³ per formula unit, formation energy -0.063 eV/atom

H8PN4I
Space group P4/nbm (No. 125), 28 atoms in the conventional cell, origin choice 2
Cell: a = 8.454 Å, c = 4.805 Å
P ×2 at 0.2500 0.7500 0.5000; neighbours 4 N at 1.62 Å
H ×16 at 0.6696 0.4736 0.2660; neighbours 1 N at 1.01 Å
I ×2 at 0.7500 0.7500 0.0000
N ×8 at 0.6297 0.1297 0.6535; neighbours 2 H at 1.01 Å, 1 P at 1.62 Å
Volume 171.7 Å³ per formula unit, formation energy -0.400 eV/atom